# Relaxed crystal structures (computed, from a machine-learned potential, ±0.05 eV per atom)

### CaPdBi
Space group Pnma (No. 62), 12 atoms in the conventional cell
Cell: a = 7.387 Å, b = 4.720 Å, c = 8.038 Å
Ca ×4 at 0.4940 0.7500 0.7048; neighbours 6 Pd at 3.19–3.46 Å, 6 Bi at 3.24–3.43 Å, 4 Ca at 3.76–4.05 Å
Bi ×4 at 0.8006 0.7500 0.4071; neighbours 4 Pd at 2.73–2.90 Å, 6 Ca at 3.24–3.43 Å
Pd ×4 at 0.6924 0.7500 0.0789; neighbours 4 Bi at 2.73–2.90 Å, 6 Ca at 3.19–3.46 Å
Volume 70.1 Å³ per formula unit, formation energy -2.46 eV per formula unit

### CaReBi
Space group F-43m (No. 216), 12 atoms in the conventional cell
Cell: a = 6.702 Å
Ca ×4 at 0.2500 0.2500 0.2500; neighbours 4 Re at 2.90 Å, 6 Bi at 3.35 Å
Re ×4 at 0.5000 0.0000 0.0000; neighbours 4 Ca at 2.90 Å, 4 Bi at 2.90 Å
Bi ×4 at 0.2500 0.2500 0.7500; neighbours 4 Re at 2.90 Å, 6 Ca at 3.35 Å
Volume 75.3 Å³ per formula unit, formation energy 2.49 eV per formula unit

### Ca9Zn4Bi9
Space group Pbam (No. 55), 44 atoms in the conventional cell
Cell: a = 12.561 Å, b = 21.983 Å, c = 4.620 Å
Ca ×2 at 0.5000 0.0000 0.5000; neighbours 6 Bi at 3.24–3.33 Å, 2 Zn at 3.57 Å, 6 Ca at 4.14–4.32 Å
Ca ×4 at 0.8725 0.7346 0.0000; neighbours 6 Bi at 3.20–3.42 Å, 5 Ca at 3.88–4.27 Å
Ca ×4 at 0.7059 0.6015 0.5000; neighbours 6 Bi at 3.26–3.42 Å, 1 Zn at 3.28 Å, 5 Ca at 4.17–4.32 Å
Ca ×4 at 0.9298 0.9105 0.0000; neighbours 6 Bi at 3.16–3.69 Å, 2 Zn at 3.19 Å, 5 Ca at 3.91–4.31 Å
Ca ×4 at 0.6303 0.8625 0.0000; neighbours 4 Zn at 3.20–3.53 Å, 6 Bi at 3.21–3.73 Å, 5 Ca at 3.88–4.14 Å
Zn ×4 at 0.7282 0.4531 0.5000; neighbours 4 Bi at 2.74–3.05 Å, 6 Ca at 3.19–3.57 Å
Zn ×4 at 0.8910 0.2623 0.5000; neighbours 4 Bi at 2.77–2.90 Å, 2 Ca at 3.20 Å
Bi ×2 at 0.0000 0.0000 0.5000; neighbours 2 Zn at 3.05 Å, 6 Ca at 3.16–3.42 Å
Bi ×4 at 0.6140 0.6932 0.0000; neighbours 2 Zn at 2.77 Å, 6 Ca at 3.25–3.73 Å
Bi ×4 at 0.8072 0.8299 0.5000; neighbours 2 Zn at 2.74–2.90 Å, 6 Ca at 3.22–3.29 Å
Bi ×4 at 0.9538 0.6451 0.5000; neighbours 1 Zn at 2.82 Å, 6 Ca at 3.20–3.26 Å
Bi ×4 at 0.8091 0.5077 0.0000; neighbours 2 Zn at 2.80 Å, 6 Ca at 3.28–3.69 Å
Volume 637.8 Å³ per formula unit, formation energy -17.23 eV per formula unit

### Cd3Bi
Space group I4/mmm (No. 139), 8 atoms in the conventional cell
Cell: a = 4.537 Å, c = 9.453 Å
Cd ×4 at 0.5000 0.0000 0.7500; neighbours 8 Cd at 3.21–3.28 Å, 4 Bi at 3.28 Å
Cd ×2 at 0.5000 0.5000 0.0000; neighbours 4 Bi at 3.21 Å, 8 Cd at 3.28 Å
Bi ×2 at 0.5000 0.5000 0.5000; neighbours 12 Cd at 3.21–3.28 Å
Volume 97.3 Å³ per formula unit, formation energy 0.35 eV per formula unit

### Cd5Bi6Cl12O8
Space group Immm (No. 71), 62 atoms in the conventional cell
Cell: a = 5.455 Å, b = 10.848 Å, c = 20.770 Å
Cd ×4 at 0.5000 0.0000 0.3076; neighbours 4 O at 2.31 Å, 2 Cl at 2.87 Å
Cd ×4 at 0.0000 0.2323 0.0000; neighbours 6 Cl at 2.52–2.90 Å
Cd ×2 at 0.5000 0.5000 0.0000; neighbours 6 Cl at 2.57–2.73 Å
Bi ×8 at 0.0000 0.2551 0.3076; neighbours 4 O at 2.23–2.27 Å, 4 Cl at 3.02–3.13 Å
Bi ×4 at 0.5000 0.5000 0.3069; neighbours 4 O at 2.25 Å, 4 Cl at 3.09–3.35 Å
Cl ×4 at 0.5000 0.0000 0.1233; neighbours 4 Bi at 3.02–3.09 Å
Cl ×8 at 0.0000 0.2746 0.1197; neighbours 2 Cd at 2.53–2.87 Å, 3 Bi at 3.13–3.35 Å
Cl ×4 at 0.5000 0.5000 0.1240; neighbours 1 Cd at 2.58 Å, 2 Bi at 3.11 Å
Cl ×4 at 0.5000 0.7367 0.0000; neighbours 3 Cd at 2.57–2.75 Å
Cl ×2 at 0.5000 0.5000 0.5000; neighbours 2 Cd at 2.52 Å
Cl ×2 at 0.5000 0.0000 0.5000; neighbours 4 Cd at 2.73–2.90 Å
O ×16 at 0.2434 0.8725 0.2494; neighbours 3 Bi at 2.23–2.27 Å, 1 Cd at 2.31 Å
Volume 614.5 Å³ per formula unit, formation energy -40.98 eV per formula unit

### CdBi12Cl14O12
Space group Cmmm (No. 65), 78 atoms in the conventional cell
Cell: a = 5.454 Å, b = 49.769 Å, c = 5.454 Å
Cd ×2 at 0.5000 0.0000 0.0000; neighbours 6 Cl at 2.56–2.73 Å
Bi ×4 at 0.0000 0.7248 0.5000; neighbours 4 O at 2.30 Å, 4 Cl at 3.03 Å
Bi ×4 at 0.5000 0.7248 0.0000; neighbours 4 O at 2.30 Å, 4 Cl at 3.03 Å
Bi ×4 at 0.0000 0.5774 0.5000; neighbours 4 O at 2.30 Å, 4 Cl at 3.01 Å
Bi ×4 at 0.5000 0.5774 0.0000; neighbours 4 O at 2.30 Å, 4 Cl at 3.01 Å
Bi ×4 at 0.0000 0.8724 0.5000; neighbours 4 O at 2.30 Å, 4 Cl at 3.04 Å
Bi ×4 at 0.5000 0.8718 0.0000; neighbours 4 O at 2.30 Å, 4 Cl at 3.02 Å
Cl ×4 at 0.0000 0.8018 0.5000; neighbours 4 Bi at 3.03 Å
Cl ×4 at 0.5000 0.8018 0.0000; neighbours 4 Bi at 3.03 Å
Cl ×4 at 0.0000 0.9482 0.5000; neighbours 4 Bi at 3.01 Å
Cl ×4 at 0.5000 0.9486 0.0000; neighbours 1 Cd at 2.56 Å, 4 Bi at 3.02 Å
Cl ×4 at 0.0000 0.6544 0.5000; neighbours 4 Bi at 3.02 Å
Cl ×4 at 0.5000 0.6544 0.0000; neighbours 4 Bi at 3.02 Å
Cl ×2 at 0.5000 0.5000 0.0000; neighbours 2 Cd at 2.73 Å
Cl ×2 at 0.0000 0.5000 0.5000; neighbours 2 Cd at 2.73 Å
O ×16 at 0.7511 0.6026 0.2482; neighbours 4 Bi at 2.30 Å
O ×8 at 0.7500 0.7500 0.2497; neighbours 4 Bi at 2.30 Å
Volume 740.3 Å³ per formula unit, formation energy -49.68 eV per formula unit

### CdBiSe2I
Space group C2/m (No. 12), 20 atoms in the conventional cell
Cell: a = 13.565 Å, b = 4.160 Å, c = 10.145 Å, β = 91.21 °
Cd ×2 at 0.5000 0.5000 0.0000; neighbours 6 Se at 2.71–2.87 Å
Cd ×2 at 0.5000 0.5000 0.5000; neighbours 2 Se at 2.79 Å, 4 I at 2.93 Å
Bi ×4 at 0.7862 0.5000 0.1885; neighbours 5 Se at 2.70–3.14 Å, 2 I at 3.76 Å
Se ×4 at 0.8592 0.5000 0.9433; neighbours 3 Bi at 2.70–3.14 Å, 2 Cd at 2.87 Å
Se ×4 at 0.9213 0.0000 0.2434; neighbours 2 Cd at 2.71–2.79 Å, 2 Bi at 2.82 Å
I ×4 at 0.6395 0.0000 0.4228; neighbours 2 Cd at 2.93 Å, 2 Bi at 3.76 Å
Volume 143.1 Å³ per formula unit, formation energy -2.59 eV per formula unit

### Cd2InBi
Space group P1 (No. 1), 4 atoms in the conventional cell
Cell: a = 4.604 Å, b = 4.892 Å, c = 4.907 Å, α = 102.23 °, β = 99.59 °, γ = 100.86 °
Cd ×1 at 0.7675 0.5793 0.1829; neighbours 3 In at 3.01–3.21 Å, 3 Cd at 3.02–3.26 Å, 3 Bi at 3.03–3.31 Å
Cd ×1 at 0.7405 0.1651 0.5593; neighbours 3 Cd at 3.02–3.26 Å, 3 In at 3.03–3.20 Å, 3 Bi at 3.03–3.23 Å
In ×1 at 0.1444 0.1111 0.0906; neighbours 6 Cd at 3.01–3.21 Å, 2 Bi at 3.14–3.28 Å
Bi ×1 at 0.3475 0.6445 0.6672; neighbours 6 Cd at 3.03–3.31 Å, 2 In at 3.14–3.28 Å
Volume 103.6 Å³ per formula unit, formation energy 0.22 eV per formula unit